## Crystal structures (calculated, from a machine-learned potential, ±3 kJ/mol per atom)

KBaFe2P3O12
Space group P2_13 (No. 198), 76 atoms in the conventional cell
Cell: a = 9.853 Å
K ×4 at 0.6993 0.1993 0.3007; neighbours 12 O at 2.78–3.45 Å
Ba ×4 at 0.5685 0.5685 0.5685; neighbours 15 O at 2.84–3.43 Å
Fe ×4 at 0.5853 0.4147 0.9147; neighbours 6 O at 1.96–2.00 Å
Fe ×4 at 0.6481 0.8519 0.1481; neighbours 6 O at 1.99–2.02 Å
P ×12 at 0.5397 0.2273 0.6273; neighbours 4 O at 1.52–1.54 Å
O ×12 at 0.4966 0.5792 0.8475; neighbours 1 P at 1.52 Å, 1 Fe at 1.96 Å, 1 Ba at 2.84 Å
O ×12 at 0.5149 0.3005 0.7629; neighbours 1 P at 1.54 Å, 1 Fe at 2.00 Å, 2 Ba at 2.94–3.30 Å, 1 K at 3.17 Å
O ×12 at 0.5241 0.4489 0.2992; neighbours 1 P at 1.53 Å, 1 Fe at 2.02 Å, 1 Ba at 2.94 Å, 2 K at 3.00–3.45 Å
O ×12 at 0.5796 0.6869 0.2418; neighbours 1 P at 1.53 Å, 1 Fe at 1.99 Å, 1 K at 2.78 Å, 1 Ba at 3.43 Å
Volume 239.1 Å³ per formula unit, formation energy -4692 kJ/mol

Rb2ZnBr4
Space group Pna2_1 (No. 33), 84 atoms in the conventional cell
Cell: a = 28.688 Å, b = 13.152 Å, c = 7.567 Å
Rb ×4 at 0.6705 0.8231 0.7554; neighbours 9 Br at 3.41–4.28 Å
Rb ×4 at 0.7939 0.0990 0.7613; neighbours 8 Br at 3.42–4.20 Å
Rb ×4 at 0.8363 0.6780 0.7640; neighbours 8 Br at 3.40–3.56 Å
Rb ×4 at 0.9604 0.4090 0.7195; neighbours 9 Br at 3.43–4.38 Å
Rb ×4 at 0.4962 0.3217 0.2171; neighbours 8 Br at 3.36–3.50 Å
Rb ×4 at 0.8750 0.8981 0.2344; neighbours 10 Br at 3.40–4.44 Å
Zn ×4 at 0.5936 0.0803 0.7301; neighbours 4 Br at 2.38–2.41 Å
Zn ×4 at 0.7416 0.9213 0.2484; neighbours 4 Br at 2.38–2.42 Å
Zn ×4 at 0.5733 0.5782 0.2546; neighbours 4 Br at 2.39–2.42 Å
Br ×4 at 0.6761 0.0803 0.7010; neighbours 1 Zn at 2.38 Å, 4 Rb at 3.41–4.44 Å
Br ×4 at 0.5584 0.9156 0.6875; neighbours 1 Zn at 2.41 Å, 5 Rb at 3.48–4.06 Å
Br ×4 at 0.5618 0.1930 0.5100; neighbours 1 Zn at 2.41 Å, 5 Rb at 3.36–4.38 Å
Br ×4 at 0.5660 0.1415 0.0091; neighbours 1 Zn at 2.39 Å, 5 Rb at 3.44–4.31 Å
Br ×4 at 0.6589 0.9212 0.2179; neighbours 1 Zn at 2.38 Å, 4 Rb at 3.40–4.28 Å
Br ×4 at 0.7769 0.0836 0.3118; neighbours 1 Zn at 2.41 Å, 5 Rb at 3.44–4.20 Å
Br ×4 at 0.7755 0.8681 0.9711; neighbours 1 Zn at 2.42 Å, 4 Rb at 3.43–3.50 Å
Br ×4 at 0.7648 0.8023 0.4715; neighbours 1 Zn at 2.40 Å, 4 Rb at 3.43–3.85 Å
Br ×4 at 0.4913 0.5726 0.3041; neighbours 1 Zn at 2.39 Å, 3 Rb at 3.37–3.44 Å
Br ×4 at 0.6098 0.4169 0.1911; neighbours 1 Zn at 2.41 Å, 5 Rb at 3.49–4.14 Å
Br ×4 at 0.5925 0.6941 0.0224; neighbours 1 Zn at 2.39 Å, 4 Rb at 3.44–3.93 Å
Br ×4 at 0.6105 0.6353 0.5248; neighbours 1 Zn at 2.42 Å, 4 Rb at 3.42–3.52 Å
Volume 237.9 Å³ per formula unit, formation energy -1132 kJ/mol

FeTaO4
Space group C2/c (No. 15), 24 atoms in the conventional cell
Cell: a = 6.543 Å, b = 10.063 Å, c = 4.862 Å, β = 131.70 °
Ta ×4 at 0.5000 0.6300 0.2500; neighbours 8 O at 1.99–2.24 Å
Fe ×4 at 0.0000 0.5980 0.2500; neighbours 6 O at 1.89–2.25 Å
O ×8 at 0.2760 0.5375 0.7540; neighbours 2 Fe at 1.94–2.25 Å, 2 Ta at 2.03–2.24 Å
O ×8 at 0.3259 0.7923 0.8573; neighbours 1 Fe at 1.89 Å, 2 Ta at 1.99–2.17 Å
Volume 59.8 Å³ per formula unit, formation energy -1422 kJ/mol

Rb5Mo18S19
Space group R-3 (No. 148), 252 atoms in the conventional cell
Cell: a = 9.053 Å, c = 77.131 Å
Rb ×6 at 0.6667 0.3333 0.0594; neighbours 10 S at 3.34–3.96 Å
Rb ×6 at 0.6667 0.3333 0.2990; neighbours 9 S at 3.34–3.80 Å
Rb ×6 at 0.6667 0.3333 0.2394; neighbours 9 S at 3.42–3.63 Å
Rb ×6 at 0.6667 0.3333 0.1810; neighbours 9 S at 3.45–3.55 Å
Rb ×6 at 0.6667 0.3333 0.1221; neighbours 9 S at 3.44–3.63 Å
Mo ×18 at 0.1771 0.6898 0.0954; neighbours 4 S at 2.48–2.58 Å, 6 Mo at 2.65–2.70 Å
Mo ×18 at 0.3086 0.4865 0.2095; neighbours 4 S at 2.48–2.58 Å, 6 Mo at 2.65–2.69 Å
Mo ×18 at 0.3078 0.4864 0.1524; neighbours 4 S at 2.48–2.57 Å, 6 Mo at 2.65–2.69 Å
Mo ×18 at 0.3148 0.4917 0.3241; neighbours 5 S at 2.39–2.60 Å, 4 Mo at 2.61–2.74 Å
Mo ×18 at 0.1560 0.5062 0.2948; neighbours 4 S at 2.44–2.58 Å, 6 Mo at 2.65–2.74 Å
Mo ×18 at 0.5123 0.8250 0.2666; neighbours 4 S at 2.48–2.59 Å, 6 Mo at 2.65–2.70 Å
S ×18 at 0.6693 0.9614 0.0672; neighbours 4 Mo at 2.48–2.58 Å, 3 Rb at 3.43–3.80 Å
S ×18 at 0.3722 0.9968 0.3215; neighbours 4 Mo at 2.44–2.49 Å, 1 Rb at 3.36 Å
S ×18 at 0.0048 0.3697 0.0381; neighbours 4 Mo at 2.46–2.60 Å, 2 Rb at 3.34 Å
S ×18 at 0.6224 0.6160 0.1524; neighbours 4 Mo at 2.48–2.58 Å, 3 Rb at 3.45–3.63 Å
S ×6 at 0.6667 0.3333 0.0148; neighbours 3 Mo at 2.39 Å, 1 Rb at 3.44 Å
S ×18 at 0.2876 0.3292 0.2378; neighbours 4 Mo at 2.48–2.59 Å, 3 Rb at 3.42–3.96 Å
S ×18 at 0.6725 0.9566 0.1240; neighbours 4 Mo at 2.48–2.58 Å, 3 Rb at 3.44–3.63 Å
Volume 912.4 Å³ per formula unit, formation energy -3532 kJ/mol

MgBrClO6
Space group P1 (No. 1), 9 atoms in the conventional cell
Cell: a = 4.389 Å, b = 6.147 Å, c = 6.564 Å, α = 86.51 °, β = 73.16 °, γ = 87.09 °
Mg ×1 at 0.9870 0.9918 0.0071; neighbours 4 O at 1.88–2.53 Å, 1 Cl at 2.51 Å
Br ×1 at 0.4816 0.1941 0.7405; neighbours 1 O at 1.79 Å
Cl ×1 at 0.5011 0.8262 0.2598; neighbours 1 O at 1.64 Å, 1 Mg at 2.51 Å
O ×1 at 0.1841 0.8091 0.1773; neighbours 1 Cl at 1.64 Å, 1 Mg at 1.89 Å
O ×1 at 0.8437 0.1790 0.8138; neighbours 1 Br at 1.79 Å, 1 Mg at 1.88 Å
O ×1 at 0.8303 0.6757 0.6644; neighbours 1 O at 1.21 Å
O ×1 at 0.9790 0.3047 0.2420; neighbours 1 O at 1.21 Å, 1 Mg at 2.53 Å
O ×1 at 0.1936 0.3333 0.3166; neighbours 1 O at 1.21 Å
O ×1 at 0.9996 0.6862 0.7786; neighbours 1 O at 1.21 Å, 1 Mg at 2.46 Å
Volume 169.1 Å³ per formula unit, formation energy -395 kJ/mol

As12S13
Space group P1 (No. 1), 50 atoms in the conventional cell
Cell: a = 6.591 Å, b = 10.130 Å, c = 21.074 Å, α = 94.40 °, β = 93.24 °, γ = 103.98 °
As ×1 at 0.7701 0.7881 0.9984; neighbours 2 S at 2.26 Å, 1 As at 2.44 Å
As ×1 at 0.0810 0.4026 0.8059; neighbours 3 As at 2.42–2.50 Å
As ×1 at 0.7125 0.5518 0.5220; neighbours 1 S at 2.27 Å, 2 As at 2.46 Å
As ×1 at 0.9247 0.1941 0.6574; neighbours 1 S at 2.32 Å, 2 As at 2.43–2.50 Å
As ×1 at 0.0918 0.2997 0.1727; neighbours 2 S at 2.27–2.30 Å, 1 As at 2.48 Å
As ×1 at 0.0444 0.7701 0.9274; neighbours 1 S at 2.28 Å, 2 As at 2.44–2.50 Å
As ×1 at 0.4271 0.4080 0.3437; neighbours 2 S at 2.26–2.31 Å, 1 As at 2.45 Å
As ×1 at 0.4634 0.5538 0.6556; neighbours 2 S at 2.26–2.30 Å, 1 As at 2.43 Å
As ×1 at 0.6936 0.4745 0.0554; neighbours 2 S at 2.26 Å, 1 As at 2.51 Å
As ×1 at 0.7121 0.7649 0.6981; neighbours 2 S at 2.24–2.30 Å, 1 As at 2.43 Å
As ×1 at 0.9468 0.4365 0.6964; neighbours 3 As at 2.43–2.50 Å
As ×1 at 0.7821 0.7756 0.2944; neighbours 2 S at 2.25 Å, 1 As at 2.51 Å
As ×1 at 0.8898 0.6848 0.4390; neighbours 1 S at 2.27 Å, 2 As at 2.46–2.48 Å
As ×1 at 0.2989 0.9607 0.4138; neighbours 2 S at 2.29 Å, 1 As at 2.55 Å
As ×1 at 0.0121 0.9206 0.4916; neighbours 1 S at 2.27 Å, 2 As at 2.48–2.55 Å
As ×1 at 0.1973 0.0227 0.9367; neighbours 2 S at 2.28 Å, 1 As at 2.50 Å
As ×1 at 0.4766 0.3601 0.4549; neighbours 1 S at 2.27 Å, 2 As at 2.45 Å
As ×1 at 0.2167 0.4342 0.0831; neighbours 1 S at 2.27 Å, 2 As at 2.47 Å
As ×1 at 0.9472 0.3804 0.9921; neighbours 1 S at 2.28 Å, 2 As at 2.47–2.51 Å
As ×1 at 0.2048 0.2260 0.7411; neighbours 1 S at 2.28 Å, 2 As at 2.43–2.49 Å
As ×1 at 0.2685 0.7040 0.2649; neighbours 3 S at 2.26 Å
As ×1 at 0.4295 0.9897 0.6238; neighbours 3 S at 2.23–2.31 Å
As ×1 at 0.7101 0.3286 0.7723; neighbours 1 S at 2.31 Å, 2 As at 2.42 Å
As ×1 at 0.6935 0.9944 0.2700; neighbours 2 S at 2.25–2.28 Å, 1 As at 2.51 Å
S ×1 at 0.8146 0.1493 0.9845; neighbours 1 S at 2.08 Å, 1 As at 2.28 Å
S ×1 at 0.5674 0.5724 0.9739; neighbours 2 As at 2.26 Å
S ×1 at 0.1047 0.8715 0.5909; neighbours 2 As at 2.23–2.27 Å
S ×1 at 0.1381 0.2170 0.5732; neighbours 1 S at 2.04 Å, 1 As at 2.32 Å
S ×1 at 0.3456 0.9255 0.2433; neighbours 2 As at 2.25 Å
S ×1 at 0.5410 0.6404 0.2221; neighbours 2 As at 2.25 Å
S ×1 at 0.1285 0.0095 0.7722; neighbours 1 S at 2.08 Å, 1 As at 2.28 Å
S ×1 at 0.3652 0.0299 0.8444; neighbours 1 S at 2.08 Å, 1 As at 2.29 Å
S ×1 at 0.4130 0.2923 0.0474; neighbours 2 As at 2.26 Å
S ×1 at 0.5907 0.0850 0.4755; neighbours 1 S at 2.04 Å, 1 As at 2.30 Å
S ×1 at 0.6000 0.9399 0.5369; neighbours 1 S at 2.04 Å, 1 As at 2.29 Å
S ×1 at 0.4285 0.6203 0.5546; neighbours 2 As at 2.27–2.30 Å
S ×1 at 0.1798 0.2067 0.3121; neighbours 1 S at 2.07 Å, 1 As at 2.31 Å
S ×1 at 0.7836 0.1472 0.1401; neighbours 1 S at 2.07 Å, 1 As at 2.27 Å
S ×1 at 0.0777 0.7488 0.0342; neighbours 2 As at 2.26–2.28 Å
S ×1 at 0.0295 0.6312 0.1806; neighbours 1 S at 2.07 Å, 1 As at 2.26 Å
S ×1 at 0.8210 0.9669 0.1727; neighbours 1 S at 2.07 Å, 1 As at 2.28 Å
S ×1 at 0.8940 0.4431 0.2108; neighbours 1 S at 2.07 Å, 1 As at 2.30 Å
S ×1 at 0.3707 0.7222 0.7145; neighbours 2 As at 2.24–2.26 Å
S ×1 at 0.4312 0.2134 0.6085; neighbours 1 S at 2.04 Å, 1 As at 2.31 Å
S ×1 at 0.6164 0.5245 0.8089; neighbours 1 S at 2.05 Å, 1 As at 2.31 Å
S ×1 at 0.6224 0.7480 0.3867; neighbours 2 As at 2.27 Å
S ×1 at 0.6883 0.3170 0.3788; neighbours 2 As at 2.26 Å
S ×1 at 0.1000 0.1123 0.3940; neighbours 1 S at 2.07 Å, 1 As at 2.29 Å
S ×1 at 0.8457 0.6878 0.7871; neighbours 1 S at 2.05 Å, 1 As at 2.30 Å
S ×1 at 0.9190 0.0954 0.8972; neighbours 1 S at 2.08 Å, 1 As at 2.28 Å
Volume 678.6 Å³ per formula unit, formation energy 38 kJ/mol